# Crystal structures (computed, ±0.03 eV/atom)

### Ni2Mn3NbP6O24
Space group P1 (No. 1), 36 atoms in the conventional cell
Cell: a = 8.261 Å, b = 8.352 Å, c = 8.505 Å, α = 118.79 °, β = 91.06 °, γ = 118.48 °
Mn ×1 at 0.1487 0.7160 0.8576; neighbours 6 O at 1.87–2.18 Å
Mn ×1 at 0.3623 0.2865 0.6426; neighbours 6 O at 1.86–2.21 Å
Mn ×1 at 0.6394 0.7135 0.3592; neighbours 6 O at 1.87–2.22 Å
Nb ×1 at 0.8571 0.2879 0.1416; neighbours 6 O at 1.87–2.04 Å
Ni ×1 at 0.9982 0.9902 0.9944; neighbours 6 O at 2.00–2.27 Å
Ni ×1 at 0.5014 0.9974 0.4973; neighbours 6 O at 2.04–2.19 Å
P ×1 at 0.4392 0.2010 0.9487; neighbours 4 O at 1.48–1.57 Å
P ×1 at 0.7486 0.5005 0.5493; neighbours 4 O at 1.50–1.56 Å
P ×1 at 0.0429 0.8045 0.2550; neighbours 4 O at 1.50–1.59 Å
P ×1 at 0.9622 0.2164 0.7491; neighbours 4 O at 1.51–1.59 Å
P ×1 at 0.2563 0.5009 0.4567; neighbours 4 O at 1.49–1.58 Å
P ×1 at 0.5458 0.7900 0.0459; neighbours 4 O at 1.49–1.58 Å
O ×1 at 0.5195 0.5820 0.8935; neighbours 1 P at 1.49 Å, 1 Mn at 2.02 Å
O ×1 at 0.1187 0.1829 0.6845; neighbours 1 P at 1.51 Å, 1 Mn at 1.89 Å
O ×1 at 0.2441 0.0133 0.9256; neighbours 1 P at 1.54 Å, 1 Mn at 1.96 Å, 1 Ni at 2.07 Å
O ×1 at 0.3171 0.3733 0.4907; neighbours 1 P at 1.51 Å, 1 Mn at 1.86 Å
O ×1 at 0.6075 0.1788 0.9994; neighbours 1 P at 1.57 Å, 1 Nb at 1.90 Å
O ×1 at 0.4406 0.1682 0.7545; neighbours 1 P at 1.54 Å, 1 Mn at 1.95 Å, 1 Ni at 2.19 Å
O ×1 at 0.9092 0.6710 0.7420; neighbours 1 P at 1.53 Å, 1 Mn at 1.97 Å, 1 Ni at 2.19 Å
O ×1 at 0.5874 0.3079 0.5523; neighbours 1 P at 1.54 Å, 1 Mn at 1.99 Å, 1 Ni at 2.12 Å
O ×1 at 0.0178 0.4488 0.8358; neighbours 1 P at 1.51 Å, 1 Mn at 1.87 Å
O ×1 at 0.2403 0.9449 0.4020; neighbours 1 P at 1.51 Å, 1 Ni at 2.05 Å, 1 Mn at 2.21 Å
O ×1 at 0.9407 0.1689 0.9102; neighbours 1 P at 1.59 Å, 1 Nb at 2.04 Å, 1 Ni at 2.16 Å
O ×1 at 0.1780 0.6060 0.5995; neighbours 1 P at 1.49 Å, 1 Mn at 2.00 Å
O ×1 at 0.8160 0.3875 0.3830; neighbours 1 P at 1.56 Å, 1 Nb at 1.92 Å
O ×1 at 0.0511 0.8427 0.0976; neighbours 1 P at 1.51 Å, 1 Ni at 2.00 Å, 1 Mn at 2.18 Å
O ×1 at 0.7628 0.0564 0.5989; neighbours 1 P at 1.52 Å, 1 Ni at 2.04 Å, 1 Mn at 2.22 Å
O ×1 at 0.9794 0.5606 0.1734; neighbours 1 P at 1.59 Å, 1 Nb at 1.87 Å
O ×1 at 0.4188 0.6850 0.4419; neighbours 1 P at 1.55 Å, 1 Mn at 1.92 Å, 1 Ni at 2.15 Å
O ×1 at 0.0987 0.3244 0.2536; neighbours 1 P at 1.58 Å, 1 Nb at 2.01 Å, 1 Ni at 2.27 Å
O ×1 at 0.5602 0.8294 0.2445; neighbours 1 P at 1.55 Å, 1 Mn at 1.95 Å, 1 Ni at 2.15 Å
O ×1 at 0.3927 0.8280 0.0053; neighbours 1 P at 1.51 Å, 1 Mn at 1.87 Å
O ×1 at 0.6848 0.6204 0.5081; neighbours 1 P at 1.50 Å, 1 Mn at 1.89 Å
O ×1 at 0.7507 0.9785 0.0709; neighbours 1 P at 1.58 Å, 1 Nb at 2.03 Å, 1 Ni at 2.13 Å
O ×1 at 0.8857 0.8231 0.3311; neighbours 1 P at 1.50 Å, 1 Mn at 1.87 Å
O ×1 at 0.4761 0.4129 0.1043; neighbours 1 P at 1.48 Å, 1 Mn at 2.06 Å
Volume 428.0 Å³ per formula unit, formation energy -2.308 eV/atom

### Ni3Mn2NbP6O24
Space group P1 (No. 1), 36 atoms in the conventional cell
Cell: a = 8.277 Å, b = 8.304 Å, c = 8.471 Å, α = 118.00 °, β = 91.94 °, γ = 118.65 °
Mn ×1 at 0.9959 0.0074 0.0167; neighbours 6 O at 2.09–2.45 Å
Mn ×1 at 0.4980 0.9975 0.4951; neighbours 6 O at 1.93–2.29 Å
Nb ×1 at 0.1423 0.7126 0.8534; neighbours 6 O at 1.87–2.04 Å
Ni ×1 at 0.8612 0.2928 0.1468; neighbours 6 O at 1.83–2.15 Å
Ni ×1 at 0.6364 0.7118 0.3548; neighbours 6 O at 1.94–2.15 Å
Ni ×1 at 0.3583 0.2881 0.6523; neighbours 6 O at 1.89–2.23 Å
P ×1 at 0.9491 0.2094 0.4593; neighbours 4 O at 1.50–1.55 Å
P ×1 at 0.5495 0.7899 0.7434; neighbours 4 O at 1.50–1.56 Å
P ×1 at 0.2482 0.4867 0.0459; neighbours 4 O at 1.49–1.55 Å
P ×1 at 0.7419 0.5040 0.9652; neighbours 4 O at 1.48–1.58 Å
P ×1 at 0.4716 0.2090 0.2532; neighbours 4 O at 1.48–1.58 Å
P ×1 at 0.0482 0.7969 0.5320; neighbours 4 O at 1.48–1.59 Å
O ×1 at 0.8937 0.8330 0.5066; neighbours 1 P at 1.48 Å, 1 Ni at 1.94 Å
O ×1 at 0.6937 0.6386 0.1175; neighbours 1 P at 1.48 Å, 1 Ni at 1.96 Å
O ×1 at 0.9225 0.1689 0.2602; neighbours 1 P at 1.54 Å, 1 Ni at 1.91 Å, 1 Mn at 2.17 Å
O ×1 at 0.4884 0.4158 0.3103; neighbours 1 P at 1.48 Å, 1 Ni at 1.97 Å
O ×1 at 0.9991 0.4406 0.6102; neighbours 1 P at 1.55 Å, 1 Nb at 1.91 Å
O ×1 at 0.7514 0.0508 0.4622; neighbours 1 P at 1.54 Å, 1 Mn at 1.98 Å, 1 Ni at 2.15 Å
O ×1 at 0.7474 0.9723 0.8962; neighbours 1 P at 1.51 Å, 1 Mn at 2.09 Å, 1 Ni at 2.15 Å
O ×1 at 0.5292 0.8247 0.5811; neighbours 1 P at 1.55 Å, 1 Mn at 2.00 Å, 1 Ni at 2.14 Å
O ×1 at 0.8160 0.3839 0.9985; neighbours 1 P at 1.51 Å, 1 Ni at 1.85 Å
O ×1 at 0.4076 0.6910 0.2321; neighbours 1 P at 1.52 Å, 1 Ni at 2.02 Å, 1 Mn at 2.18 Å
O ×1 at 0.9011 0.6701 0.9239; neighbours 1 P at 1.58 Å, 1 Nb at 2.02 Å, 1 Mn at 2.21 Å
O ×1 at 0.6177 0.1732 0.1677; neighbours 1 P at 1.51 Å, 1 Ni at 1.83 Å
O ×1 at 0.3876 0.8073 0.8242; neighbours 1 P at 1.56 Å, 1 Nb at 1.87 Å
O ×1 at 0.0873 0.3252 0.0827; neighbours 1 P at 1.54 Å, 1 Ni at 1.90 Å, 1 Mn at 2.13 Å
O ×1 at 0.5766 0.3152 0.7685; neighbours 1 P at 1.56 Å, 1 Ni at 1.89 Å, 1 Mn at 2.29 Å
O ×1 at 0.1623 0.5787 0.9725; neighbours 1 P at 1.55 Å, 1 Nb at 1.87 Å
O ×1 at 0.4742 0.1734 0.4194; neighbours 1 P at 1.57 Å, 1 Mn at 1.93 Å, 1 Ni at 2.23 Å
O ×1 at 0.2615 0.0128 0.0995; neighbours 1 P at 1.58 Å, 1 Nb at 2.04 Å, 1 Mn at 2.26 Å
O ×1 at 0.2555 0.9760 0.5479; neighbours 1 P at 1.59 Å, 1 Ni at 1.98 Å, 1 Mn at 2.01 Å
O ×1 at 0.0167 0.5822 0.3874; neighbours 1 P at 1.49 Å, 1 Ni at 1.96 Å
O ×1 at 0.5089 0.5691 0.6815; neighbours 1 P at 1.50 Å, 1 Ni at 1.93 Å
O ×1 at 0.0840 0.8441 0.7382; neighbours 1 P at 1.58 Å, 1 Nb at 1.96 Å, 1 Mn at 2.45 Å
O ×1 at 0.3021 0.3559 0.8936; neighbours 1 P at 1.49 Å, 1 Ni at 1.99 Å
O ×1 at 0.1150 0.1910 0.5001; neighbours 1 P at 1.50 Å, 1 Ni at 1.91 Å
Volume 425.2 Å³ per formula unit, formation energy -2.156 eV/atom

# Crystal structure (±0.05 eV per atom)

NbNi3
Space group Pm-3m (No. 221), 4 atoms in the conventional cell
Cell: a = 3.663 Å
Nb ×1 at 0.5000 0.5000 0.5000; neighbours 12 Ni at 2.59 Å, 6 Nb at 3.66 Å
Ni ×3 at 0.5000 0.0000 0.0000; neighbours 4 Nb at 2.59 Å, 8 Ni at 2.59 Å
Volume 49.2 Å³ per formula unit, formation energy -0.65 eV per formula unit

# Ni4Nb2O9 polymorphs (±7 meV/atom)

a) Pbcn, 156.6 Å³ per formula unit, energy above the lowest 0 meV/atom; a = 8.691 Å, b = 5.059 Å, c = 14.252 Å
   Nb: 6 O at 1.82–2.27 Å
   Ni: 6 O at 1.98–2.17 Å
   O: 1 to 2 Nb at 1.82–2.27 Å, 2 to 4 Ni at 1.98–2.17 Å

b) Fdd2, 156.6 Å³ per formula unit, energy above the lowest 0 meV/atom; a = 10.060 Å, b = 28.479 Å, c = 17.497 Å

# Mg6NiNbO8 polymorphs (±10 kJ/mol)

A) P4/mmm, 154.6 Å³ per formula unit, relative energy 0.0 kJ/mol
   Mg: 6 O at 2.03–2.28 Å
   Nb: 6 O at 2.10–2.25 Å
   Ni: 6 O at 2.10–2.37 Å
   O: 2 to 6 Mg at 2.03–2.28 Å, 0 to 2 Ni at 2.10–2.37 Å, 0 to 2 Nb at 2.10–2.25 Å

B) P4/mmm, 156.8 Å³ per formula unit, relative energy 41.6 kJ/mol
   Mg: 6 O at 2.07–2.40 Å
   Nb: 6 O at 2.09 Å
   Ni: 6 O at 2.09–2.37 Å
   O: 0 to 2 Nb at 2.09 Å, 4 to 6 Mg at 2.07–2.40 Å, 0 to 2 Ni at 2.09–2.37 Å

# LiNiNbO4 polymorphs (±7 meV/atom)

A) P4_322, 74.9 Å³ per formula unit, energy above the lowest 0 meV/atom; a = 5.954 Å, c = 8.455 Å
   Li (0.000, 0.239, 0.000): 6 O at 2.07–2.16 Å
   Nb (0.253, 0.253, 0.625): 4 O at 1.84–1.87 Å
   Ni (0.245, 0.500, 0.250): 6 O at 2.04–2.08 Å
   O (0.003, 0.256, 0.254): 1 Nb at 1.84 Å, 1 Ni at 2.04 Å, 2 Li at 2.07–2.15 Å
   O (0.257, 0.495, 0.007): 1 Nb at 1.87 Å, 2 Ni at 2.05–2.08 Å, 1 Li at 2.16 Å
B) I2_12_12_1, 76.5 Å³ per formula unit, energy above the lowest 14 meV/atom; a = 5.934 Å, b = 6.143 Å, c = 8.398 Å
   Li (0.000, 0.250, 0.608): 4 O at 1.99–2.01 Å
   Nb (0.962, 0.500, 0.250): 6 O at 1.91–2.17 Å
   Ni (0.250, 0.256, 0.000): 6 O at 2.02–2.12 Å
   O (0.276, 0.254, 0.748): 2 Nb at 1.91–2.17 Å, 1 Li at 2.01 Å, 1 Ni at 2.12 Å
   O (0.501, 0.020, 0.979): 1 Nb at 1.94 Å, 1 Li at 1.99 Å, 2 Ni at 2.02–2.09 Å

# Li4Ni3Nb2V3O16 polymorphs

a) P1, 283.8 Å³ per formula unit, energy above the lowest 9 meV/atom; a = 5.837 Å, b = 5.845 Å, c = 9.589 Å, α = 89.8 °, β = 89.2 °, γ = 60.2 °
   Li: 4 O at 1.83–1.98 Å
   Nb: 6 O at 1.86–2.26 Å
   V: 6 O at 1.76–2.24 Å, 0 to 1 V at 2.82 Å
   Ni: 6 O at 1.99–2.14 Å
   O: 0 to 1 Nb at 1.86–2.26 Å, 1 Li at 1.83–1.98 Å, 0 to 2 Ni at 1.99–2.14 Å, 0 to 2 V at 1.76–2.24 Å
b) Cm, 282.9 Å³ per formula unit, energy above the lowest 0 meV/atom; a = 10.055 Å, b = 5.873 Å, c = 9.582 Å, β = 90.7 °
   Li: 4 O at 1.80–1.98 Å
   Nb: 6 O at 1.86–2.24 Å
   V: 6 O at 1.76–2.19 Å
   Ni: 6 O at 1.97–2.11 Å
   O: 0 to 1 Nb at 1.86–2.24 Å, 1 Li at 1.80–1.98 Å, 0 to 2 Ni at 1.97–2.11 Å, 0 to 2 V at 1.76–2.19 Å

# Crystal structure (±0.03 eV/atom)

Li11Ni9Nb4O24
Space group P1 (No. 1), 48 atoms in the conventional cell
Cell: a = 5.196 Å, b = 9.162 Å, c = 9.709 Å, α = 73.26 °, β = 82.30 °, γ = 80.14 °
Li ×1 at 0.7281 0.5861 0.9782
Li ×1 at 0.9198 0.7573 0.6916
Li ×1 at 0.5315 0.2525 0.8258
Li ×1 at 0.3944 0.9200 0.6437
Li ×1 at 0.8820 0.0730 0.6030
Li ×1 at 0.2203 0.5875 0.4809
Li ×1 at 0.9021 0.9136 0.1455
Li ×1 at 0.4494 0.7559 0.1802
Li ×1 at 0.0754 0.2476 0.3131
Li ×1 at 0.3543 0.0714 0.1070
Li ×1 at 0.2716 0.4090 0.0237
Nb ×1 at 0.1867 0.7466 0.9382
Nb ×1 at 0.6870 0.7453 0.4392
Nb ×1 at 0.3377 0.2587 0.5607
Nb ×1 at 0.8133 0.2484 0.0636
Ni ×1 at 0.6438 0.9248 0.8931
Ni ×1 at 0.4691 0.5804 0.7340
Ni ×1 at 0.0023 0.4235 0.7741
Ni ×1 at 0.7562 0.3986 0.5231
Ni ×1 at 0.1004 0.0864 0.8520
Ni ×1 at 0.1458 0.9222 0.3949
Ni ×1 at 0.9887 0.5775 0.2299
Ni ×1 at 0.5285 0.4234 0.2614
Ni ×1 at 0.6039 0.0799 0.3521
O ×1 at 0.7357 0.0896 0.9794
O ×1 at 0.6485 0.4119 0.9015
O ×1 at 0.5326 0.7527 0.8203
O ×1 at 0.0132 0.9124 0.7806
O ×1 at 0.1064 0.5916 0.8537
O ×1 at 0.9703 0.2510 0.6761
O ×1 at 0.1581 0.2516 0.9454
O ×1 at 0.8272 0.5853 0.6073
O ×1 at 0.7832 0.9077 0.5131
O ×1 at 0.3399 0.7494 0.5524
O ×1 at 0.3493 0.4200 0.6589
O ×1 at 0.4703 0.0945 0.7260
O ×1 at 0.5129 0.9070 0.2808
O ×1 at 0.6243 0.5839 0.3502
O ×1 at 0.6790 0.2443 0.4358
O ×1 at 0.1863 0.4159 0.3919
O ×1 at 0.2471 0.0911 0.4784
O ×1 at 0.8402 0.7507 0.0541
O ×1 at 0.0324 0.7486 0.3236
O ×1 at 0.9696 0.0868 0.2252
O ×1 at 0.8932 0.4111 0.1442
O ×1 at 0.4654 0.2497 0.1787
O ×1 at 0.3427 0.5905 0.1020
O ×1 at 0.2799 0.9129 0.0117
Volume 434.3 Å³ per formula unit, formation energy -2.088 eV/atom

# Lowest-energy products of mixtures of solids, 0 K

3 Nb2O5 + 10 Eu → 6 Nb + 5 Eu2O3   -2579 ± 60 kJ/mol
HCl + SrCl2: no products of lower energy found
GeF2 + 2 Li → Ge + 2 LiF   -613 ± 10 kJ/mol
Bi2Se3 + EuSe: no products of lower energy found

# Bond lengths by coordination number

bond      neighbours  average length, median (Å)  average length, middle 80% (Å)  crystals  example
Nb(IV)–O  4           1.93                        1.88–1.94                       5         Na8NbO6
Nb(IV)–O  5           1.94                        1.89–2.02                       9         K2Na2MgNd2Nb2O10
Nb(IV)–O  6           2.01                        1.99–2.05                       52        SrNbO3

# Crystal structure (±0.7 kcal/mol per atom)

### NbO2
Space group I4_1/amd (No. 141), 12 atoms in the conventional cell, origin choice 2
Cell: a = 3.996 Å, c = 8.748 Å
Nb ×4 at 0.0000 0.7500 0.1250; neighbours 6 O at 2.00–2.14 Å
O ×8 at 0.5000 0.7500 0.6201; neighbours 3 Nb at 2.00–2.14 Å
Volume 34.9 Å³ per formula unit, formation energy -184 kcal/mol